# Relaxed crystal structures (computed, machine-learned potential, ±5 kJ/mol per atom)

### KNaSi2O5
Space group P2_1/c (No. 14), 36 atoms in the conventional cell
Cell: a = 4.817 Å, b = 13.517 Å, c = 7.387 Å, β = 91.28 °
K ×4; neighbours 10 O at 2.74–3.53 Å
Na ×4; neighbours 6 O at 2.24–2.58 Å
Si ×4; neighbours 4 O at 1.57–1.65 Å
Si ×4; neighbours 4 O at 1.56–1.66 Å
O ×4; neighbours 2 Si at 1.64 Å, 1 Na at 2.38 Å, 1 K at 3.53 Å
O ×4; neighbours 1 Si at 1.56 Å, 1 Na at 2.24 Å, 3 K at 2.74–3.31 Å
O ×4; neighbours 1 Si at 1.57 Å, 3 Na at 2.34–2.58 Å, 2 K at 2.76–3.41 Å
O ×4; neighbours 2 Si at 1.64 Å, 2 K at 2.83–3.00 Å
O ×4; neighbours 2 Si at 1.65 Å, 1 Na at 2.58 Å, 2 K at 2.90–3.29 Å
Volume 120.2 Å³ per formula unit, formation energy -2499 kJ/mol

### NiNb2O6
Space group P1 (No. 1), 18 atoms in the conventional cell
Cell: a = 5.237 Å, b = 5.445 Å, c = 7.313 Å, α = 89.19 °, β = 81.84 °, γ = 69.50 °
Nb ×1; neighbours 6 O at 1.98–2.14 Å, 1 Ni at 2.62 Å
Nb ×1; neighbours 7 O at 1.83–2.85 Å
Nb ×1; neighbours 7 O at 1.89–2.22 Å
Nb ×1; neighbours 6 O at 1.94–2.19 Å, 2 Ni at 2.49–2.64 Å
Ni ×1; neighbours 4 O at 1.91–2.09 Å, 2 Nb at 2.62–2.64 Å
Ni ×1; neighbours 3 O at 1.87–1.92 Å, 1 Nb at 2.49 Å
O ×1; neighbours 3 Nb at 2.02–2.06 Å
O ×1; neighbours 1 Ni at 1.88 Å, 3 Nb at 2.12–2.22 Å
O ×1; neighbours 2 Nb at 1.93–2.08 Å, 1 Ni at 1.99 Å
O ×1; neighbours 2 Nb at 1.89–1.99 Å
O ×1; neighbours 1 O at 1.44 Å, 1 Ni at 2.01 Å, 1 Nb at 2.07 Å
O ×1; neighbours 1 Ni at 1.87 Å, 3 Nb at 2.11–2.17 Å
O ×1; neighbours 2 Nb at 1.83–1.99 Å
O ×1; neighbours 1 O at 1.44 Å, 2 Nb at 2.07–2.15 Å
O ×1; neighbours 1 O at 1.44 Å, 2 Nb at 2.09–2.19 Å
O ×1; neighbours 2 Nb at 1.94–1.98 Å, 1 Ni at 2.09 Å
O ×1; neighbours 2 Nb at 1.88–2.07 Å, 1 Ni at 1.91 Å
O ×1; neighbours 1 O at 1.44 Å, 1 Ni at 1.92 Å, 2 Nb at 2.15–2.85 Å
Volume 96.6 Å³ per formula unit, formation energy -1654 kJ/mol

### PrPt2
Space group Fd-3m (No. 227), 24 atoms in the conventional cell
Cell: a = 7.694 Å
Pr ×8; neighbours 12 Pt at 3.19 Å, 4 Pr at 3.33 Å
Pt ×16; neighbours 6 Pt at 2.72 Å, 6 Pr at 3.19 Å
Volume 56.9 Å³ per formula unit, formation energy -314 kJ/mol

### Y2Mn2O7
Space group Fd-3m (No. 227), 88 atoms in the conventional cell
Cell: a = 9.877 Å
Y ×16; neighbours 8 O at 2.14–2.43 Å
Mn ×16; neighbours 6 O at 1.91 Å
O ×8; neighbours 4 Y at 2.14 Å
O ×48; neighbours 2 Mn at 1.91 Å, 2 Y at 2.43 Å
Volume 120.4 Å³ per formula unit, formation energy -3093 kJ/mol

### Li2FeSnO4
Space group C2/c (No. 15), 32 atoms in the conventional cell
Cell: a = 8.406 Å, b = 8.693 Å, c = 6.031 Å, β = 133.43 °
Li ×4; neighbours 6 O at 2.12–2.32 Å
Li ×4; neighbours 6 O at 2.16–2.21 Å
Fe ×4; neighbours 6 O at 2.05–2.19 Å
Sn ×4; neighbours 6 O at 2.03–2.09 Å
O ×8; neighbours 2 Sn at 2.09 Å, 3 Li at 2.12–2.29 Å, 1 Fe at 2.19 Å
O ×8; neighbours 1 Sn at 2.03 Å, 2 Fe at 2.05–2.18 Å, 3 Li at 2.16–2.32 Å
Volume 80.0 Å³ per formula unit, formation energy -1503 kJ/mol

### SrCa7Mn7TiO21
Space group P1 (No. 1), 37 atoms in the conventional cell
Cell: a = 7.593 Å, b = 7.608 Å, c = 7.620 Å, α = 90.35 °, β = 90.03 °, γ = 90.16 °
Sr ×1; neighbours 10 O at 2.49–3.23 Å
Ca ×1; neighbours 10 O at 2.32–3.14 Å
Ca ×1; neighbours 10 O at 2.30–3.12 Å
Ca ×1; neighbours 10 O at 2.42–3.13 Å
Ca ×1; neighbours 9 O at 2.25–3.08 Å
Ca ×1; neighbours 9 O at 2.34–2.98 Å
Ca ×1; neighbours 8 O at 2.28–2.93 Å
Ca ×1; neighbours 8 O at 2.32–2.96 Å
Ti ×1; neighbours 4 O at 1.78 Å
Mn ×1; neighbours 5 O at 1.90–2.08 Å
Mn ×1; neighbours 6 O at 1.92–2.36 Å
Mn ×1; neighbours 6 O at 1.85–2.02 Å
Mn ×1; neighbours 5 O at 1.90–2.04 Å
Mn ×1; neighbours 6 O at 1.94–2.00 Å
Mn ×1; neighbours 5 O at 1.89–1.96 Å
Mn ×1; neighbours 5 O at 1.88–1.93 Å
O ×1; neighbours 1 Ti at 1.78 Å, 1 Mn at 2.08 Å, 2 Ca at 2.34–2.36 Å
O ×1; neighbours 2 Mn at 1.85–1.94 Å, 3 Ca at 2.33–2.99 Å, 1 Sr at 2.49 Å
O ×1; neighbours 2 Mn at 1.92–2.02 Å, 4 Ca at 2.35–3.14 Å
O ×1; neighbours 2 Mn at 1.90–1.94 Å, 1 Sr at 2.53 Å, 3 Ca at 2.55–2.96 Å
O ×1; neighbours 2 Mn at 1.94–1.96 Å, 4 Ca at 2.36–2.96 Å
O ×1; neighbours 2 Mn at 1.91 Å, 4 Ca at 2.32–2.87 Å
O ×1; neighbours 1 Ti at 1.78 Å, 1 Mn at 2.04 Å, 3 Ca at 2.44–3.12 Å, 1 Sr at 3.23 Å
O ×1; neighbours 2 Mn at 1.91–2.00 Å, 3 Ca at 2.51–2.84 Å, 1 Sr at 2.54 Å
O ×1; neighbours 2 Mn at 1.96 Å, 3 Ca at 2.64–2.79 Å, 1 Sr at 2.75 Å
O ×1; neighbours 2 Mn at 1.92 Å, 3 Ca at 2.32–2.99 Å, 1 Sr at 2.62 Å
O ×1; neighbours 2 Mn at 1.90–1.97 Å, 3 Ca at 2.30–2.65 Å
O ×1; neighbours 2 Mn at 1.89–1.95 Å, 3 Ca at 2.34–2.98 Å
O ×1; neighbours 2 Mn at 1.92–1.95 Å, 4 Ca at 2.32–2.78 Å
O ×1; neighbours 1 Ti at 1.78 Å, 1 Ca at 2.25 Å, 1 Mn at 2.36 Å, 1 Sr at 2.49 Å
O ×1; neighbours 2 Mn at 1.92 Å, 3 Ca at 2.39–3.03 Å, 1 Sr at 2.74 Å
O ×1; neighbours 1 Ti at 1.79 Å, 2 Ca at 2.28–2.47 Å, 1 Mn at 2.30 Å
O ×1; neighbours 2 Mn at 1.92 Å, 3 Ca at 2.45–2.64 Å
O ×1; neighbours 2 Mn at 1.92–1.96 Å, 3 Ca at 2.38–3.08 Å, 1 Sr at 3.12 Å
O ×1; neighbours 2 Mn at 1.90–1.98 Å, 3 Ca at 2.38–2.49 Å, 1 Sr at 2.87 Å
O ×1; neighbours 2 Mn at 1.92–1.94 Å, 3 Ca at 2.39–2.90 Å
O ×1; neighbours 2 Mn at 1.88–1.98 Å, 4 Ca at 2.30–2.96 Å
Volume 440.2 Å³ per formula unit, formation energy -9502 kJ/mol

### Li6B4O9
Space group P-1 (No. 2), 38 atoms in the conventional cell
Cell: a = 6.530 Å, b = 6.993 Å, c = 8.412 Å, α = 94.25 °, β = 100.15 °, γ = 98.87 °
Li ×2; neighbours 4 O at 1.90–1.95 Å
Li ×2; neighbours 4 O at 1.83–2.28 Å
Li ×2; neighbours 4 O at 1.95–2.04 Å
Li ×2; neighbours 4 O at 1.89–2.30 Å
Li ×2; neighbours 5 O at 1.98–2.18 Å
Li ×2; neighbours 4 O at 1.92–2.08 Å
B ×2; neighbours 3 O at 1.34–1.44 Å
B ×2; neighbours 3 O at 1.35–1.42 Å
B ×2; neighbours 3 O at 1.32–1.41 Å
B ×2; neighbours 3 O at 1.34–1.40 Å
O ×2; neighbours 1 B at 1.34 Å, 3 Li at 1.83–2.18 Å
O ×2; neighbours 1 B at 1.32 Å, 3 Li at 1.94–2.01 Å
O ×2; neighbours 1 B at 1.35 Å, 4 Li at 1.90–2.30 Å
O ×2; neighbours 2 B at 1.39–1.42 Å, 1 Li at 2.11 Å
O ×2; neighbours 1 B at 1.34 Å, 4 Li at 1.93–2.28 Å
O ×2; neighbours 2 B at 1.40–1.44 Å, 1 Li at 1.91 Å
O ×2; neighbours 1 B at 1.36 Å, 4 Li at 1.92–2.04 Å
O ×2; neighbours 1 B at 1.35 Å, 4 Li at 1.89–1.98 Å
O ×2; neighbours 2 B at 1.40 Å, 1 Li at 2.08 Å
Volume 185.8 Å³ per formula unit, formation energy -4672 kJ/mol

### Be12Nb
Space group I4/mmm (No. 139), 26 atoms in the conventional cell
Cell: a = 7.297 Å, c = 4.218 Å
Be ×8; neighbours 10 Be at 2.12–2.34 Å, 2 Nb at 2.63 Å
Be ×8; neighbours 9 Be at 2.16–2.34 Å, 1 Nb at 2.57 Å
Be ×8; neighbours 10 Be at 2.11–2.23 Å, 2 Nb at 2.79 Å
Nb ×2; neighbours 20 Be at 2.57–2.79 Å
Volume 112.3 Å³ per formula unit, formation energy -186 kJ/mol


# Relaxed crystal structures (±0.03 eV/atom)

Cu2SO4
Space group Fddd (No. 70), 56 atoms in the conventional cell, origin choice 2
Cell: a = 4.591 Å, b = 10.867 Å, c = 14.271 Å
Cu ×16 at 0.1250 0.6250 0.8151; neighbours 2 O at 1.90 Å
S ×8 at 0.6250 0.6250 0.6250; neighbours 4 O at 1.47 Å
O ×32 at 0.8088 0.7024 0.6858; neighbours 1 S at 1.47 Å, 1 Cu at 1.90 Å
Volume 89.0 Å³ per formula unit, formation energy −1.137 eV/atom

---

Lu2TeO6
Space group P2_12_12_1 (No. 19), 36 atoms in the conventional cell
Cell: a = 5.160 Å, b = 8.912 Å, c = 9.763 Å
Lu ×4 at 0.5180 0.3962 0.0368; neighbours 8 O at 2.18–3.09 Å
Lu ×4 at 0.5396 0.2827 0.6340; neighbours 7 O at 2.20–2.44 Å
Te ×4 at 0.5378 0.0051 0.1495; neighbours 6 O at 1.88–1.94 Å
O ×4 at 0.5892 0.6562 0.4707; neighbours 1 Te at 1.90 Å, 2 Lu at 2.18–2.21 Å
O ×4 at 0.6689 0.5507 0.1975; neighbours 1 Te at 1.88 Å, 2 Lu at 2.20–2.23 Å
O ×4 at 0.6906 0.8580 0.2634; neighbours 1 Te at 1.89 Å, 2 Lu at 2.25 Å
O ×4 at 0.6778 0.8589 0.6791; neighbours 1 Te at 1.93 Å, 3 Lu at 2.25–3.09 Å
O ×4 at 0.7360 0.3850 0.4292; neighbours 1 Te at 1.93 Å, 3 Lu at 2.25–2.55 Å
O ×4 at 0.7426 0.9145 0.0043; neighbours 1 Te at 1.94 Å, 3 Lu at 2.24–2.44 Å
Volume 112.2 Å³ per formula unit, formation energy −2.857 eV/atom

---

MgMn2P2O8
Space group P-1 (No. 2), 13 atoms in the conventional cell
Cell: a = 4.742 Å, b = 5.498 Å, c = 6.307 Å, α = 89.69 °, β = 83.94 °, γ = 71.12 °
Mg ×1 at 0.5000 0.0000 0.5000; neighbours 6 O at 1.98–2.27 Å
Mn ×2 at 0.7729 0.4076 0.7982; neighbours 5 O at 2.09–2.22 Å
P ×2 at 0.1233 0.7877 0.7123; neighbours 4 O at 1.53 Å
O ×2 at 0.1921 0.2283 0.3025; neighbours 1 P at 1.54 Å, 1 Mg at 2.11 Å, 1 Mn at 2.15 Å
O ×2 at 0.1359 0.0527 0.7757; neighbours 1 P at 1.53 Å, 1 Mn at 2.14 Å, 1 Mg at 2.27 Å
O ×2 at 0.3052 0.7314 0.4905; neighbours 1 P at 1.54 Å, 1 Mg at 1.98 Å, 1 Mn at 2.09 Å
O ×2 at 0.2780 0.5787 0.8654; neighbours 1 P at 1.54 Å, 2 Mn at 2.11–2.22 Å
Volume 154.6 Å³ per formula unit, formation energy −2.631 eV/atom

---

MgSm2Se4
Space group Fd-3m (No. 227), 56 atoms in the conventional cell, origin choice 2
Cell: a = 11.720 Å
Sm ×16 at 0.2500 0.0000 0.7500; neighbours 6 Se at 2.89 Å
Mg ×8 at 0.3750 0.8750 0.3750; neighbours 4 Se at 2.60 Å
Se ×32 at 0.2531 0.7531 0.7531; neighbours 1 Mg at 2.60 Å, 3 Sm at 2.89 Å
Volume 201.2 Å³ per formula unit, formation energy −1.925 eV/atom